Crystal structures (calculated, ±0.05 eV/atom)

VWTc2
Space group Fm-3m (No. 225), 16 atoms in the conventional cell
Cell: a = 6.129 Å
V ×4 at 0.0000 0.5000 0.0000; neighbours 8 Tc at 2.65 Å, 6 W at 3.06 Å
Tc ×8 at 0.7500 0.2500 0.2500; neighbours 4 V at 2.65 Å, 4 W at 2.65 Å, 6 Tc at 3.06 Å
W ×4 at 0.0000 0.0000 0.0000; neighbours 8 Tc at 2.65 Å, 6 V at 3.06 Å
Volume 57.6 Å³ per formula unit, formation energy -0.217 eV/atom

W2FeB2
Space group Immm (No. 71), 10 atoms in the conventional cell
Cell: a = 3.163 Å, b = 4.570 Å, c = 7.094 Å
Fe ×2 at 0.0000 0.0000 0.0000; neighbours 4 B at 2.08 Å, 8 W at 2.63–2.70 Å, 2 Fe at 3.16 Å
B ×4 at 0.5000 0.7046 0.0000; neighbours 1 B at 1.87 Å, 2 Fe at 2.08 Å, 6 W at 2.33–2.50 Å
W ×4 at 0.0000 0.5000 0.2030; neighbours 6 B at 2.33–2.50 Å, 4 Fe at 2.63–2.70 Å, 7 W at 2.86–3.16 Å
Volume 51.3 Å³ per formula unit, formation energy -0.377 eV/atom

MgCu6OF11
Space group P1 (No. 1), 19 atoms in the conventional cell
Cell: a = 4.964 Å, b = 5.355 Å, c = 8.546 Å, α = 90.82 °, β = 91.68 °, γ = 93.27 °
Mg ×1 at 0.0132 0.2009 0.4870; neighbours 5 F at 1.89–1.96 Å
Cu ×1 at 0.9995 0.0010 0.9929; neighbours 5 F at 1.86–2.26 Å
Cu ×1 at 0.4709 0.5287 0.9634; neighbours 1 O at 1.87 Å, 5 F at 1.97–2.28 Å
Cu ×1 at 0.0640 0.6679 0.6963; neighbours 1 O at 1.89 Å, 4 F at 1.92–2.30 Å
Cu ×1 at 0.5322 0.1802 0.7099; neighbours 1 O at 1.90 Å, 5 F at 1.94–2.25 Å
Cu ×1 at 0.4852 0.8094 0.3398; neighbours 3 F at 1.93–2.29 Å
Cu ×1 at 0.9822 0.4539 0.1883; neighbours 5 F at 1.89–2.10 Å
O ×1 at 0.3021 0.4319 0.7720; neighbours 3 Cu at 1.87–1.90 Å
F ×1 at 0.7711 0.7509 0.8922; neighbours 3 Cu at 1.89–2.30 Å
F ×1 at 0.2861 0.9307 0.7993; neighbours 3 Cu at 1.92–2.26 Å
F ×1 at 0.7685 0.2478 0.9372; neighbours 3 Cu at 1.86–2.25 Å
F ×1 at 0.8377 0.9398 0.6129; neighbours 1 Mg at 1.96 Å, 2 Cu at 2.02–2.22 Å
F ×1 at 0.7942 0.4120 0.6138; neighbours 1 Mg at 1.95 Å, 2 Cu at 1.95–1.97 Å
F ×1 at 0.1573 0.5204 0.4125; neighbours 1 Mg at 1.94 Å, 2 Cu at 2.10–2.29 Å
F ×1 at 0.3433 0.0427 0.4856; neighbours 1 Mg at 1.89 Å, 2 Cu at 1.93–2.21 Å
F ×1 at 0.6410 0.6083 0.1756; neighbours 3 Cu at 1.93–2.01 Å
F ×1 at 0.1656 0.7377 0.1010; neighbours 3 Cu at 1.90–2.28 Å
F ×1 at 0.8460 0.1559 0.2818; neighbours 1 Cu at 1.89 Å, 1 Mg at 1.92 Å
F ×1 at 0.2484 0.2550 0.0854; neighbours 3 Cu at 1.93–2.09 Å
Volume 226.7 Å³ per formula unit, formation energy -1.880 eV/atom